Mixtures of solids and their lowest-energy products at 0 K (computed)

PbF4 + YbF3: no products of lower energy found
DyCl3 + AlCl3: no products of lower energy found
OsBr4 + BeBr2: no products of lower energy found
ReS2 + SnS2: no products of lower energy found

---

K2S + Na2S ⟶ 2 KNaS   -0.17 ± 0.14 eV
Bi2Se3 + SiSe2: no products of lower energy found
2 GeTe + 3 Ni ⟶ 2 NiGe + NiTe2   -1.94 ± 0.3 eV
MoTe2 + Cr2Te3: no products of lower energy found
WBr6 + ThBr4: no products of lower energy found
Ta2O5 + Pm2O3: no products of lower energy found
XeF6 + 6 Cs ⟶ Xe + 6 CsF   -31.06 ± 0.3 eV
ZnCl2 + AcCl3: no products of lower energy found
2 EuBr3 + Tm ⟶ 2 EuBr2 + TmBr2   -5.50 ± 0.18 eV
SnSe2 + Yb2Se3: no products of lower energy found